# Pm3Gd polymorphs (calculated, ±7 meV/atom)

A) Pm-3m, 129.0 Å³ per formula unit, relative energy 0 meV/atom
   Pm: 4 Gd at 3.57 Å, 8 Pm at 3.57 Å
   Gd: 12 Pm at 3.57 Å

B) I4/mmm, 129.0 Å³ per formula unit, relative energy 0 meV/atom
   Pm: 8 Pm at 3.57 Å, 4 Gd at 3.57 Å
   Pm: 4 Gd at 3.57 Å, 8 Pm at 3.57 Å
   Gd: 12 Pm at 3.57 Å